# Crystal structures (calculated, machine-learned potential, ±1.5 kcal/mol per atom)

FeTiO4
Space group Pmn2_1 (No. 31), 24 atoms in the conventional cell
Cell: a = 3.762 Å, b = 7.559 Å, c = 9.255 Å
Ti ×2 at 0.5000 0.1179 0.7554
Ti ×2 at 0.0000 0.3718 0.2458
Fe ×2 at 0.5000 0.3759 0.9918
Fe ×2 at 0.0000 0.1282 0.5091
O ×2 at 0.5000 0.1280 0.5418
O ×2 at 0.0000 0.3761 0.0325
O ×2 at 0.5000 0.1326 0.9646
O ×2 at 0.0000 0.3842 0.4590
O ×2 at 0.5000 0.3777 0.1961
O ×2 at 0.5000 0.8755 0.2157
O ×2 at 0.0000 0.1287 0.2950
O ×2 at 0.5000 0.3754 0.7931
Volume 65.8 Å³ per formula unit, formation energy -305 kcal/mol

---

Np3Hg
Space group I4/mmm (No. 139), 8 atoms in the conventional cell
Cell: a = 4.526 Å, c = 9.308 Å
Np ×4 at 0.0000 0.5000 0.2500
Np ×2 at 0.0000 0.0000 0.5000
Hg ×2 at 0.0000 0.0000 0.0000
Volume 95.3 Å³ per formula unit, formation energy 12 kcal/mol

---

Na4InTa3Si4P2O24
Space group P1 (No. 1), 114 atoms in the conventional cell
Cell: a = 8.826 Å, b = 8.832 Å, c = 22.266 Å, α = 89.89 °, β = 89.83 °, γ = 60.07 °
Na: neighbours 5 to 9 O at 2.25–3.05 Å
Ta: neighbours 6 O at 1.88–2.13 Å
In: neighbours 6 O at 2.03–2.32 Å
Si: neighbours 4 O at 1.57–1.67 Å
P: neighbours 4 O at 1.50–1.57 Å
O: neighbours 0 to 1 P at 1.50–1.57 Å, 0 to 1 In at 2.03–2.32 Å, 0 to 3 Na at 2.25–3.05 Å, 0 to 1 Si at 1.57–1.67 Å, 0 to 1 Ta at 1.88–2.13 Å
Volume 501.4 Å³ per formula unit, formation energy -2482 kcal/mol

---

CuHN4SO4
Space group P1 (No. 1), 44 atoms in the conventional cell
Cell: a = 7.324 Å, b = 9.739 Å, c = 10.093 Å, α = 71.46 °, β = 82.41 °, γ = 86.76 °
Cu ×1 at 0.4204 0.1290 0.2877
Cu ×1 at 0.8057 0.9034 0.6989
Cu ×1 at 0.7944 0.4016 0.1996
Cu ×1 at 0.3329 0.6270 0.8133
H ×1 at 0.0336 0.0945 0.4133
H ×1 at 0.0147 0.7252 0.5516
H ×1 at 0.9703 0.3037 0.9867
H ×1 at 0.4292 0.6766 0.0464
S ×1 at 0.2158 0.3466 0.0566
S ×1 at 0.7013 0.6488 0.9503
S ×1 at 0.7520 0.1561 0.4575
S ×1 at 0.2346 0.8628 0.5448
N ×1 at 0.5825 0.4822 0.6326
N ×1 at 0.3537 0.4981 0.3865
N ×1 at 0.6912 0.9122 0.2191
N ×1 at 0.9320 0.5916 0.3482
N ×1 at 0.3398 0.1586 0.7180
N ×1 at 0.0181 0.4926 0.6616
N ×1 at 0.9273 0.0642 0.8811
N ×1 at 0.2024 0.8513 0.1199
N ×1 at 0.4304 0.0807 0.7846
N ×1 at 0.5838 0.9910 0.2348
N ×1 at 0.4008 0.5604 0.2771
N ×1 at 0.1520 0.9383 0.1634
N ×1 at 0.4872 0.5275 0.7022
N ×1 at 0.8957 0.0048 0.8110
N ×1 at 0.9911 0.3983 0.7557
N ×1 at 0.8924 0.5182 0.2940
O ×1 at 0.0067 0.2929 0.0785
O ×1 at 0.7601 0.6901 0.7995
O ×1 at 0.9265 0.1291 0.3614
O ×1 at 0.4909 0.7044 0.9506
O ×1 at 0.0249 0.8281 0.5368
O ×1 at 0.2606 0.2994 0.2005
O ×1 at 0.3499 0.7796 0.4724
O ×1 at 0.8033 0.2359 0.5433
O ×1 at 0.2002 0.5043 0.0021
O ×1 at 0.6932 0.4916 0.0124
O ×1 at 0.6711 0.0151 0.5353
O ×1 at 0.2355 0.0194 0.4764
O ×1 at 0.3190 0.2800 0.9628
O ×1 at 0.7892 0.7210 0.0271
O ×1 at 0.6339 0.2382 0.3498
O ×1 at 0.2497 0.8258 0.6946
Volume 169.1 Å³ per formula unit, formation energy -189 kcal/mol